Relaxed crystal structures (calculated, from a machine-learned potential, ±0.05 eV per atom)

Mg5Si9
Space group P1 (No. 1), 28 atoms in the conventional cell
Cell: a = 5.873 Å, b = 7.176 Å, c = 13.136 Å, α = 80.81 °, β = 86.52 °, γ = 69.26 °
Mg ×1 at 0.7300 0.7654 0.6621
Mg ×1 at 0.9859 0.2691 0.4342
Mg ×1 at 0.5005 0.5462 0.5484
Mg ×1 at 0.4732 0.2940 0.3826
Mg ×1 at 0.1642 0.9031 0.6432
Mg ×1 at 0.9260 0.8523 0.4388
Mg ×1 at 0.0389 0.6759 0.0526
Mg ×1 at 0.9719 0.3923 0.9038
Mg ×1 at 0.5803 0.9623 0.1791
Mg ×1 at 0.6603 0.1292 0.8993
Si ×1 at 0.6777 0.3264 0.0711
Si ×1 at 0.0377 0.7584 0.8323
Si ×1 at 0.1238 0.8654 0.2262
Si ×1 at 0.8575 0.3143 0.6993
Si ×1 at 0.4848 0.7004 0.3395
Si ×1 at 0.3509 0.2567 0.6957
Si ×1 at 0.1533 0.3260 0.2326
Si ×1 at 0.5981 0.7714 0.8600
Si ×1 at 0.9169 0.6364 0.2817
Si ×1 at 0.0648 0.4813 0.5675
Si ×1 at 0.1973 0.0443 0.8267
Si ×1 at 0.2069 0.9763 0.0459
Si ×1 at 0.8428 0.1886 0.2476
Si ×1 at 0.4694 0.5194 0.7763
Si ×1 at 0.2904 0.2822 0.0597
Si ×1 at 0.5779 0.6895 0.0406
Si ×1 at 0.7049 0.1433 0.5874
Si ×1 at 0.4139 0.9300 0.4654
Volume 255.5 Å³ per formula unit, formation energy 2.48 eV per formula unit

---

Mg5Si6
Space group P-1 (No. 2), 22 atoms in the conventional cell
Cell: a = 4.196 Å, b = 6.754 Å, c = 14.317 Å, α = 80.51 °, β = 86.44 °, γ = 87.52 °
Mg ×2 at 0.6861 0.6090 0.7410
Mg ×2 at 0.8825 0.2956 0.1092
Mg ×2 at 0.7647 0.5301 0.4043
Mg ×2 at 0.8024 0.7257 0.1737
Mg ×2 at 0.8071 0.0545 0.3288
Si ×2 at 0.6354 0.9569 0.8109
Si ×2 at 0.7264 0.2453 0.6931
Si ×2 at 0.6357 0.4302 0.9319
Si ×2 at 0.7501 0.7828 0.5524
Si ×2 at 0.2676 0.9317 0.0410
Si ×2 at 0.7339 0.1522 0.5404
Volume 199.6 Å³ per formula unit, formation energy 0.67 eV per formula unit

---

Mg4Si3
Space group I222 (No. 23), 28 atoms in the conventional cell
Cell: a = 5.904 Å, b = 7.322 Å, c = 12.026 Å
Mg ×8 at 0.7506 0.8402 0.9120
Mg ×4 at 0.0000 0.5000 0.7895
Mg ×4 at 0.0000 0.0000 0.6960
Si ×8 at 0.2530 0.2990 0.6402
Si ×4 at 0.7101 0.0000 0.5000
Volume 130.0 Å³ per formula unit, formation energy 0.12 eV per formula unit

---

Mg2Si
Space group P1 (No. 1), 12 atoms in the conventional cell
Cell: a = 5.899 Å, b = 5.926 Å, c = 7.405 Å, α = 90.84 °, β = 91.10 °, γ = 119.75 °
Mg ×1 at 0.4894 0.4953 0.4934
Mg ×1 at 0.4290 0.9549 0.4818
Mg ×1 at 0.8760 0.1913 0.1823
Mg ×1 at 0.1459 0.8194 0.8231
Mg ×1 at 0.1733 0.3382 0.8312
Mg ×1 at 0.8907 0.6949 0.2014
Mg ×1 at 0.3824 0.1954 0.1376
Mg ×1 at 0.6655 0.8436 0.8417
Si ×1 at 0.6680 0.3340 0.8139
Si ×1 at 0.3668 0.6833 0.1494
Si ×1 at 0.9743 0.0227 0.5118
Si ×1 at 0.9388 0.4273 0.5325
Volume 56.2 Å³ per formula unit, formation energy 0.12 eV per formula unit

---

Mg9Si5
Space group P1 (No. 1), 28 atoms in the conventional cell
Cell: a = 7.332 Å, b = 7.495 Å, c = 11.043 Å, α = 92.12 °, β = 94.64 °, γ = 114.96 °
Mg ×1 at 0.2357 0.9208 0.5912
Mg ×1 at 0.6416 0.1079 0.3739
Mg ×1 at 0.9963 0.2558 0.6105
Mg ×1 at 0.8500 0.5553 0.4640
Mg ×1 at 0.6238 0.8493 0.5917
Mg ×1 at 0.3263 0.2678 0.4388
Mg ×1 at 0.5929 0.0284 0.1012
Mg ×1 at 0.3205 0.7691 0.8655
Mg ×1 at 0.0146 0.8423 0.0256
Mg ×1 at 0.1160 0.3368 0.9025
Mg ×1 at 0.3009 0.2378 0.1621
Mg ×1 at 0.5681 0.5551 0.0083
Mg ×1 at 0.1918 0.8353 0.3001
Mg ×1 at 0.6662 0.1584 0.8323
Mg ×1 at 0.0456 0.3888 0.2743
Mg ×1 at 0.8893 0.5734 0.7658
Mg ×1 at 0.5350 0.6717 0.3005
Mg ×1 at 0.4282 0.4482 0.7180
Si ×1 at 0.9179 0.9955 0.2257
Si ×1 at 0.9270 0.9427 0.4406
Si ×1 at 0.0565 0.9842 0.7780
Si ×1 at 0.3434 0.1411 0.9355
Si ×1 at 0.6979 0.4137 0.2230
Si ×1 at 0.7057 0.8147 0.8331
Si ×1 at 0.2556 0.6244 0.1005
Si ×1 at 0.8825 0.4433 0.0343
Si ×1 at 0.6206 0.2549 0.6042
Si ×1 at 0.2501 0.5831 0.4983
Volume 273.3 Å³ per formula unit, formation energy -0.20 eV per formula unit

---

Mg9Si5
Space group P1 (No. 1), 28 atoms in the conventional cell
Cell: a = 7.175 Å, b = 7.179 Å, c = 13.014 Å, α = 105.65 °, β = 90.17 °, γ = 119.95 °
Mg ×1 at 0.4625 0.2508 0.5876
Mg ×1 at 0.5521 0.8783 0.4273
Mg ×1 at 0.9417 0.9761 0.5875
Mg ×1 at 0.1564 0.2786 0.4267
Mg ×1 at 0.2191 0.7281 0.5883
Mg ×1 at 0.7562 0.4822 0.4273
Mg ×1 at 0.9372 0.2234 0.9457
Mg ×1 at 0.7137 0.6177 0.9455
Mg ×1 at 0.1152 0.0748 0.0994
Mg ×1 at 0.6348 0.3214 0.0997
Mg ×1 at 0.3873 0.5951 0.0990
Mg ×1 at 0.3323 0.8444 0.9442
Mg ×1 at 0.3640 0.0232 0.2642
Mg ×1 at 0.6701 0.1619 0.7478
Mg ×1 at 0.8493 0.7851 0.2637
Mg ×1 at 0.1885 0.4284 0.7501
Mg ×1 at 0.0878 0.5087 0.2639
Mg ×1 at 0.9165 0.6789 0.7446
Si ×1 at 0.4351 0.4415 0.2674
Si ×1 at 0.5402 0.6478 0.5816
Si ×1 at 0.6036 0.7813 0.7840
Si ×1 at 0.0446 0.6621 0.0960
Si ×1 at 0.7738 0.1191 0.2839
Si ×1 at 0.2586 0.0864 0.7443
Si ×1 at 0.7074 0.9870 0.0847
Si ×1 at 0.3253 0.2244 0.9371
Si ×1 at 0.8715 0.3128 0.5792
Si ×1 at 0.1551 0.8801 0.4291
Volume 275.8 Å³ per formula unit, formation energy -1.11 eV per formula unit

---

MgSi2
Space group P2_1/m (No. 11), 6 atoms in the conventional cell
Cell: a = 5.159 Å, b = 3.444 Å, c = 6.051 Å, β = 101.03 °
Mg ×2 at 0.9182 0.7500 0.2667
Si ×2 at 0.3693 0.2500 0.3839
Si ×2 at 0.6310 0.2500 0.9276
Volume 52.8 Å³ per formula unit, formation energy 0.59 eV per formula unit

---

Mg3Si4
Space group P1 (No. 1), 14 atoms in the conventional cell
Cell: a = 5.178 Å, b = 7.300 Å, c = 8.200 Å, α = 63.78 °, β = 88.55 °, γ = 70.34 °
Mg ×1 at 0.3857 0.5305 0.2222
Mg ×1 at 0.7389 0.8553 0.1154
Mg ×1 at 0.4056 0.9386 0.7051
Mg ×1 at 0.8702 0.9870 0.4386
Mg ×1 at 0.8750 0.4408 0.9988
Mg ×1 at 0.7578 0.2358 0.6939
Si ×1 at 0.9498 0.8200 0.8158
Si ×1 at 0.4358 0.6651 0.5264
Si ×1 at 0.9558 0.3772 0.3425
Si ×1 at 0.3469 0.0778 0.3282
Si ×1 at 0.3698 0.5234 0.8569
Si ×1 at 0.2594 0.2511 0.8201
Si ×1 at 0.9754 0.5548 0.5247
Si ×1 at 0.1742 0.9893 0.1110
Volume 129.6 Å³ per formula unit, formation energy 0.63 eV per formula unit

Relaxed crystal structures (±1.2 kcal/mol per atom)

### MgSi2
Space group Cmcm (No. 63), 24 atoms in the conventional cell
Cell: a = 3.699 Å, b = 11.773 Å, c = 10.418 Å
Mg ×4; neighbours 6 Si at 2.61–2.97 Å
Mg ×4; neighbours 6 Si at 2.76–3.02 Å
Si ×4; neighbours 2 Si at 2.34 Å, 4 Mg at 2.61–2.76 Å
Si ×8; neighbours 3 Si at 2.34–2.41 Å, 3 Mg at 2.95–2.97 Å
Si ×4; neighbours 4 Si at 2.34–2.41 Å, 2 Mg at 3.02 Å
Volume 56.7 Å³ per formula unit, formation energy 9 kcal/mol

### Mg2Si3
Space group P-1 (No. 2), 20 atoms in the conventional cell
Cell: a = 4.357 Å, b = 6.815 Å, c = 12.767 Å, α = 82.91 °, β = 81.49 °, γ = 85.20 °
Mg ×2; neighbours 5 Si at 2.69–3.01 Å, 4 Mg at 3.03–3.36 Å
Mg ×2; neighbours 6 Si at 2.69–3.01 Å, 5 Mg at 3.03–3.50 Å
Mg ×2; neighbours 7 Si at 2.68–2.98 Å, 3 Mg at 3.20–3.24 Å
Mg ×2; neighbours 5 Si at 2.68–2.94 Å, 5 Mg at 3.03–3.50 Å
Si ×2; neighbours 2 Si at 2.39 Å, 4 Mg at 2.71–2.91 Å
Si ×2; neighbours 5 Si at 2.38–2.59 Å, 3 Mg at 2.92–2.99 Å
Si ×2; neighbours 2 Si at 2.41–2.47 Å, 4 Mg at 2.68–3.01 Å
Si ×2; neighbours 1 Si at 2.38 Å, 8 Mg at 2.73–3.01 Å
Si ×2; neighbours 3 Si at 2.42–2.59 Å, 3 Mg at 2.68–2.99 Å
Si ×2; neighbours 4 Si at 2.37–2.47 Å, 1 Mg at 2.88 Å
Volume 92.8 Å³ per formula unit, formation energy 14 kcal/mol